MgNi4P4S4 polymorphs (computed, machine-learned potential, ±7 meV/atom)

a) P1, 215.6 Å³ per formula unit, relative energy 0 meV/atom
   Mg: 3 S at 2.49–2.60 Å
   Ni: 2 to 3 P at 2.15–2.34 Å, 2 to 3 S at 2.21–2.52 Å
   P: 1 S at 2.10–2.17 Å, 2 to 3 Ni at 2.15–2.34 Å
   S: 1 P at 2.10–2.17 Å, 2 to 3 Ni at 2.21–2.52 Å, 0 to 1 Mg at 2.49–2.60 Å
b) P1, 213.4 Å³ per formula unit, relative energy 1 meV/atom
   Mg: 3 S at 2.44–2.56 Å
   Ni: 2 to 3 P at 2.14–2.37 Å, 2 S at 2.19–2.30 Å
   P: 1 S at 2.08–2.17 Å, 2 to 3 Ni at 2.14–2.37 Å
   S: 1 P at 2.08–2.17 Å, 2 Ni at 2.19–2.30 Å, 0 to 1 Mg at 2.44–2.56 Å

* * *

Median bond lengths in relaxed crystals

| bond | neighbours | average length, median (Å) | average length, middle 80% (Å) | crystals | example |
| --- | --- | --- | --- | --- | --- |
| Ni–S | 2 | 2.17 | 2.15–2.18 | 12 | Tl2Ni3S2 |
| Ni–S | 3 | 2.23 | 2.20–2.36 | 4 | Ni5La9S21 |
| Ni–S | 4 | 2.22 | 2.18–2.28 | 60 | NiS2 |
| Ni–S | 5 | 2.30 | 2.23–2.39 | 13 | Ni3Ta2S8 |
| Ni–S | 6 | 2.39 | 2.29–2.48 | 115 | MgNi4Fe2S8 |

* * *

Mixtures of solids and their lowest-energy products at 0 K

NiS + H2S: no products of lower energy found
MoO3 + Pr2O3 = Pr2MoO6   -1.75 ± 0.15 eV
BaF2 + Th: no products of lower energy found
4 PBr5 + 20 Hg = 6 Hg2Br2 + HgBr2 + Hg7P4Br6   -11.86 ± 0.8 eV
10 Eu2S3 + 5 Ce2S3 = Ce10S19 + 6 Eu3S4 + 2 EuS   -2.18 ± 0.9 eV
2 UO3 + 2 Cs = UO2 + Cs2UO4   -5.73 ± 0.2 eV
Gd2O3 + MgO: no products of lower energy found
TlI3 + YI3: no products of lower energy found